Crystal structures (calculated, ±5 kJ/mol per atom)

BaUO3
Space group Pnma (No. 62), 20 atoms in the conventional cell
Cell: a = 6.234 Å, b = 8.792 Å, c = 6.231 Å
Ba ×4 at 0.9742 0.7500 0.5064
U ×4 at 0.0000 0.5000 0.0000
O ×8 at 0.7837 0.4581 0.2831
O ×4 at 0.4805 0.2500 0.5788
Volume 85.4 Å³ per formula unit, formation energy -1679 kJ/mol

Er2FeSi4
Space group Amm2 (No. 38), 14 atoms in the conventional cell
Cell: a = 3.968 Å, b = 3.980 Å, c = 15.892 Å
Er ×2 at 0.0000 0.5000 0.3922
Er ×2 at 0.5000 0.0000 0.1105
Fe ×2 at 0.0000 0.0000 0.2513
Si ×2 at 0.0000 0.5000 0.1911
Si ×2 at 0.5000 0.0000 0.3083
Si ×2 at 0.0000 0.5000 0.0384
Si ×2 at 0.5000 0.0000 0.4585
Volume 125.5 Å³ per formula unit, formation energy -336 kJ/mol

Bi2Te2S
Space group C2 (No. 5), 10 atoms in the conventional cell
Cell: a = 6.092 Å, b = 5.934 Å, c = 8.809 Å, β = 90.27 °
Bi ×4 at 0.1488 0.0245 0.7249
Te ×4 at 0.2856 0.0855 0.1286
S ×2 at 0.5000 0.2801 0.5000
Volume 159.2 Å³ per formula unit, formation energy -52 kJ/mol

Cd3As2
Space group I4_1/acd (No. 142), 160 atoms in the conventional cell, origin choice 2
Cell: a = 12.605 Å, c = 25.362 Å
Cd ×32 at 0.6197 0.8897 0.6976
Cd ×32 at 0.8926 0.8615 0.6774
Cd ×32 at 0.3558 0.8685 0.6873
As ×32 at 0.5083 0.9960 0.6270
As ×16 at 0.5000 0.7500 0.7505
As ×16 at 0.7614 0.0000 0.7500
Volume 125.9 Å³ per formula unit, formation energy -63 kJ/mol